Relaxed crystal structure (computed, from a machine-learned potential, ±0.03 eV per atom)

### Na4Ca2In2SiS5O24
Space group P1 (No. 1), 114 atoms in the conventional cell
Cell: a = 8.926 Å, b = 8.958 Å, c = 22.442 Å, α = 90.20 °, β = 90.16 °, γ = 119.71 °
Na: neighbours 5 to 8 O at 2.17–3.02 Å
Ca: neighbours 6 to 8 O at 2.21–2.93 Å
In: neighbours 6 O at 1.96–2.34 Å
Si: neighbours 4 O at 1.59–1.67 Å
S: neighbours 4 O at 1.43–1.50 Å
O: neighbours 0 to 1 S at 1.43–1.50 Å, 0 to 3 Na at 2.17–3.02 Å, 0 to 2 Ca at 2.21–2.93 Å, 0 to 1 In at 1.96–2.34 Å, 0 to 1 Si at 1.59–1.67 Å
Volume 519.5 Å³ per formula unit, formation energy −82.10 eV per formula unit